Relaxed crystal structures (calculated, ±5 kJ/mol per atom)

### CaAl2H8
Space group Pbca (No. 61), 88 atoms in the conventional cell
Cell: a = 8.841 Å, b = 13.262 Å, c = 9.466 Å
Ca ×8 at 0.2218 0.3943 0.4639; neighbours 8 H at 2.22–2.29 Å
Al ×8 at 0.9995 0.5633 0.2274; neighbours 4 H at 1.61 Å
Al ×8 at 0.3083 0.3473 0.1056; neighbours 4 H at 1.60–1.62 Å
H ×8 at 0.1197 0.5217 0.3415; neighbours 1 Al at 1.61 Å, 1 Ca at 2.24 Å
H ×8 at 0.4171 0.3664 0.6124; neighbours 1 Al at 1.61 Å, 1 Ca at 2.26 Å
H ×8 at 0.1202 0.3706 0.6839; neighbours 1 Al at 1.61 Å, 1 Ca at 2.29 Å
H ×8 at 0.4191 0.4689 0.3491; neighbours 1 Al at 1.61 Å, 1 Ca at 2.28 Å
H ×8 at 0.4882 0.3452 0.0870; neighbours 1 Al at 1.60 Å, 1 Ca at 2.22 Å
H ×8 at 0.2464 0.4608 0.0829; neighbours 1 Al at 1.62 Å, 1 Ca at 2.25 Å
H ×8 at 0.2611 0.3129 0.2618; neighbours 1 Al at 1.60 Å, 1 Ca at 2.22 Å
H ×8 at 0.2302 0.2747 0.9911; neighbours 1 Al at 1.61 Å, 1 Ca at 2.26 Å
Volume 138.7 Å³ per formula unit, formation energy -238 kJ/mol

---

### MgMnO2
Space group Pnnm (No. 58), 8 atoms in the conventional cell
Cell: a = 5.210 Å, b = 5.259 Å, c = 2.976 Å
Mg ×2 at 0.5000 0.0000 0.5000; neighbours 6 O at 2.12–2.23 Å
Mn ×2 at 0.0000 0.0000 0.0000; neighbours 6 O at 2.14–2.21 Å
O ×4 at 0.1646 0.2638 0.5000; neighbours 3 Mg at 2.12–2.23 Å, 3 Mn at 2.14–2.21 Å
Volume 40.8 Å³ per formula unit, formation energy -934 kJ/mol

---

### Ce2Sc3Si4
Space group Pnma (No. 62), 36 atoms in the conventional cell
Cell: a = 7.176 Å, b = 14.121 Å, c = 7.472 Å
Ce ×8 at 0.4905 0.9034 0.1721; neighbours 7 Si at 2.98–3.34 Å, 7 Sc at 3.44–3.95 Å, 4 Ce at 3.75–4.33 Å
Sc ×4 at 0.1634 0.7500 0.0012; neighbours 6 Si at 2.82–2.99 Å, 4 Sc at 3.24–3.26 Å, 4 Ce at 3.44–3.49 Å
Sc ×8 at 0.3300 0.8757 0.6754; neighbours 6 Si at 2.75–2.85 Å, 5 Sc at 3.24–3.76 Å, 5 Ce at 3.56–3.95 Å
Si ×4 at 0.2898 0.7500 0.3799; neighbours 1 Si at 2.58 Å, 4 Sc at 2.82–2.97 Å, 4 Ce at 3.03–3.07 Å
Si ×4 at 0.5352 0.7500 0.8761; neighbours 1 Si at 2.58 Å, 6 Sc at 2.75–2.97 Å, 2 Ce at 3.11 Å
Si ×8 at 0.3450 0.0395 0.4631; neighbours 1 Si at 2.55 Å, 4 Sc at 2.76–2.99 Å, 4 Ce at 2.98–3.34 Å
Volume 189.3 Å³ per formula unit, formation energy -747 kJ/mol

---

### Pd3In
Space group R-3m (No. 166), 12 atoms in the conventional cell
Cell: a = 2.931 Å, c = 25.598 Å
In ×3 at 0.0000 0.0000 0.0000; neighbours 6 Pd at 2.69 Å, 6 In at 2.93 Å
Pd ×6 at 0.3333 0.6667 0.9181; neighbours 3 In at 2.69 Å, 9 Pd at 2.75–2.93 Å
Pd ×3 at 0.6667 0.3333 0.8333; neighbours 12 Pd at 2.75–2.93 Å
Volume 63.5 Å³ per formula unit, formation energy -86 kJ/mol
Same arrangement of atoms: Ni3Si, Fe3Pt, Mn3Ga, MgPd3

---

### HoCoSn2
Space group Cmcm (No. 63), 16 atoms in the conventional cell
Cell: a = 4.187 Å, b = 21.303 Å, c = 4.369 Å
Ho ×4 at 0.0000 0.6541 0.7500; neighbours 4 Co at 2.94–2.98 Å, 7 Sn at 3.09–3.48 Å, 4 Ho at 4.19–4.37 Å
Co ×4 at 0.5000 0.7510 0.7500; neighbours 4 Sn at 2.53–2.63 Å, 4 Ho at 2.94–2.98 Å, 4 Co at 3.03 Å
Sn ×4 at 0.5000 0.5413 0.7500; neighbours 2 Sn at 2.80 Å, 2 Ho at 3.19 Å
Sn ×4 at 0.0000 0.8176 0.7500; neighbours 4 Co at 2.53–2.63 Å, 5 Ho at 3.09–3.48 Å
Volume 97.4 Å³ per formula unit, formation energy -114 kJ/mol

---

### CoNpN6O8
Space group Pc (No. 7), 32 atoms in the conventional cell
Cell: a = 6.662 Å, b = 6.575 Å, c = 12.199 Å, β = 95.91 °
Np ×2 at 0.9871 0.1731 0.4233; neighbours 6 O at 1.80–2.64 Å
Co ×2 at 0.4931 0.7885 0.0344; neighbours 2 N at 1.67 Å, 2 O at 1.96 Å
N ×2 at 0.4513 0.5604 0.0878; neighbours 1 O at 1.16 Å, 1 Co at 1.67 Å
N ×2 at 0.4933 0.0415 0.6368; neighbours 1 O at 1.15 Å, 1 Co at 1.68 Å
N ×2 at 0.3157 0.6906 0.3500; neighbours 1 N at 1.12 Å
N ×2 at 0.8037 0.3115 0.1295; neighbours 1 N at 1.12 Å
N ×2 at 0.1674 0.6098 0.3355; neighbours 1 N at 1.12 Å, 1 O at 1.20 Å
N ×2 at 0.9209 0.2382 0.0835; neighbours 1 N at 1.12 Å, 1 O at 1.20 Å
O ×2 at 0.9573 0.0210 0.2996; neighbours 1 Np at 1.80 Å
O ×2 at 0.0182 0.6705 0.0453; neighbours 1 Np at 1.80 Å
O ×2 at 0.0083 0.5240 0.3200; neighbours 1 N at 1.20 Å, 1 Np at 2.64 Å
O ×2 at 0.0492 0.1618 0.0347; neighbours 1 N at 1.20 Å, 1 Np at 2.60 Å
O ×2 at 0.7017 0.1598 0.4355; neighbours 1 Np at 1.92 Å, 1 Co at 1.96 Å
O ×2 at 0.2743 0.8240 0.9160; neighbours 1 Np at 1.92 Å, 1 Co at 1.96 Å
O ×2 at 0.4685 0.9694 0.7201; neighbours 1 N at 1.15 Å
O ×2 at 0.3903 0.4452 0.1479; neighbours 1 N at 1.16 Å
Volume 265.7 Å³ per formula unit, formation energy -945 kJ/mol